Crystal structure (computed, machine-learned potential, ±0.05 eV/atom)

Na2CoH16P4O20
Space group P2_1/c (No. 14), 86 atoms in the conventional cell
Cell: a = 7.186 Å, b = 10.654 Å, c = 12.031 Å, β = 115.60 °
Na ×4 at 0.2082 0.8293 0.9606; neighbours 6 O at 2.31–2.54 Å
Co ×2 at 0.5000 0.5000 0.0000; neighbours 6 O at 2.07–2.17 Å
P ×4 at 0.6785 0.7379 0.4156; neighbours 4 O at 1.50–1.57 Å
P ×4 at 0.0401 0.5443 0.7818; neighbours 4 O at 1.49–1.58 Å
H ×4 at 0.7378 0.0901 0.3947; neighbours 1 O at 0.97 Å
H ×4 at 0.6568 0.4605 0.2960; neighbours 1 O at 0.98 Å
H ×4 at 0.4848 0.0659 0.1065; neighbours 1 O at 1.00 Å
H ×4 at 0.5090 0.8766 0.1963; neighbours 1 O at 0.98 Å
H ×4 at 0.4700 0.6634 0.1575; neighbours 1 O at 0.98 Å
H ×4 at 0.1363 0.2107 0.7150; neighbours 1 O at 1.00 Å
H ×4 at 0.9101 0.9172 0.5707; neighbours 1 O at 0.99 Å
H ×4 at 0.8952 0.6091 0.5538; neighbours 1 O at 1.02 Å
O ×4 at 0.8889 0.6674 0.4856; neighbours 1 H at 1.02 Å, 1 P at 1.57 Å, 1 Na at 2.44 Å
O ×4 at 0.6459 0.7508 0.2833; neighbours 1 P at 1.51 Å
O ×4 at 0.4934 0.1522 0.0762; neighbours 1 H at 1.00 Å, 1 P at 1.57 Å, 1 Na at 2.38 Å
O ×4 at 0.2687 0.5272 0.8243; neighbours 1 P at 1.51 Å, 1 Co at 2.07 Å
O ×4 at 0.5939 0.4395 0.3515; neighbours 2 H at 0.98 Å, 1 Na at 2.39 Å
O ×4 at 0.6387 0.1296 0.4189; neighbours 2 H at 0.97 Å, 1 Co at 2.17 Å, 1 Na at 2.54 Å
O ×4 at 0.6826 0.8596 0.4797; neighbours 1 P at 1.50 Å, 1 Co at 2.07 Å
O ×4 at 0.0304 0.9634 0.6326; neighbours 1 H at 0.99 Å, 1 P at 1.58 Å
O ×4 at 0.9907 0.1862 0.6928; neighbours 1 H at 1.00 Å, 1 P at 1.58 Å, 1 Na at 2.34 Å
O ×4 at 0.0964 0.0136 0.8498; neighbours 1 P at 1.49 Å, 1 Na at 2.31 Å
Volume 415.3 Å³ per formula unit, formation energy -1.714 eV/atom